## Crystal structures (calculated, ±3 kJ/mol per atom)

### Na4Al3NbSi3S3O24
Space group P1 (No. 1), 114 atoms in the conventional cell
Cell: a = 8.507 Å, b = 8.589 Å, c = 21.876 Å, α = 89.75 °, β = 87.82 °, γ = 60.80 °
Na: neighbours 5 to 8 O at 2.24–3.02 Å
Nb: neighbours 6 O at 1.82–2.19 Å
Al: neighbours 4 to 6 O at 1.72–2.25 Å
Si: neighbours 4 O at 1.55–1.68 Å
S: neighbours 4 O at 1.44–1.51 Å
O: neighbours 0 to 1 Si at 1.55–1.68 Å, 0 to 1 Al at 1.72–2.25 Å, 0 to 3 Na at 2.24–3.02 Å, 0 to 1 S at 1.44–1.51 Å, 0 to 1 Nb at 1.82–2.19 Å
Volume 464.6 Å³ per formula unit, formation energy -9315 kJ/mol

### Na6AlNb3Si6O24
Space group P1 (No. 1), 120 atoms in the conventional cell
Cell: a = 8.858 Å, b = 8.860 Å, c = 21.742 Å, α = 89.89 °, β = 89.93 °, γ = 60.01 °
Na: neighbours 6 to 8 O at 2.32–3.05 Å
Nb: neighbours 6 O at 1.87–2.07 Å
Al: neighbours 6 O at 1.85–2.01 Å
Si: neighbours 4 O at 1.57–1.66 Å
O: neighbours 1 Si at 1.57–1.66 Å, 0 to 1 Al at 1.85–2.01 Å, 0 to 3 Na at 2.32–3.05 Å, 0 to 1 Nb at 1.87–2.07 Å
Volume 492.7 Å³ per formula unit, formation energy -11147 kJ/mol

### Na6AlNb3Si6O24
Space group P1 (No. 1), 40 atoms in the conventional cell
Cell: a = 8.837 Å, b = 8.846 Å, c = 8.854 Å, α = 119.52 °, β = 90.48 °, γ = 119.84 °
Na ×1 at 0.4990 0.0000 0.0000
Na ×1 at 0.9900 0.9955 0.4811
Na ×1 at 0.7526 0.1511 0.7723
Na ×1 at 0.2370 0.8544 0.2277
Na ×1 at 0.6153 0.4929 0.2340
Na ×1 at 0.4050 0.5208 0.7698
Nb ×1 at 0.3511 0.7033 0.5630
Nb ×1 at 0.1429 0.2859 0.9329
Nb ×1 at 0.6506 0.2966 0.4361
Al ×1 at 0.8553 0.7095 0.0650
Si ×1 at 0.7544 0.7839 0.7511
Si ×1 at 0.2395 0.2035 0.2582
Si ×1 at 0.0471 0.5189 0.7679
Si ×1 at 0.4713 0.2208 0.7608
Si ×1 at 0.9504 0.4935 0.2400
Si ×1 at 0.5450 0.7885 0.2431
O ×1 at 0.4333 0.0039 0.7241
O ×1 at 0.0531 0.3288 0.7516
O ×1 at 0.5631 0.9932 0.2717
O ×1 at 0.9450 0.6749 0.2495
O ×1 at 0.7022 0.5758 0.5489
O ×1 at 0.7657 0.7447 0.9051
O ×1 at 0.2990 0.4227 0.4524
O ×1 at 0.2238 0.2490 0.1010
O ×1 at 0.2398 0.6687 0.7502
O ×1 at 0.2878 0.2201 0.7739
O ×1 at 0.7605 0.3293 0.2487
O ×1 at 0.7184 0.7795 0.2239
O ×1 at 0.8693 0.3890 0.5860
O ×1 at 0.6523 0.4130 0.9380
O ×1 at 0.1308 0.6066 0.4104
O ×1 at 0.3549 0.5877 0.0649
O ×1 at 0.0140 0.6487 0.9478
O ×1 at 0.5008 0.2238 0.5791
O ×1 at 0.9822 0.3532 0.0554
O ×1 at 0.4988 0.7755 0.4182
O ×1 at 0.5871 0.8158 0.7438
O ×1 at 0.9324 0.9890 0.7682
O ×1 at 0.4157 0.1873 0.2532
O ×1 at 0.0635 0.0007 0.2306
Volume 492.1 Å³ per formula unit, formation energy -11142 kJ/mol

### Na10AlNb7Si12O48
Space group P1 (No. 1), 234 atoms in the conventional cell
Cell: a = 8.865 Å, b = 15.352 Å, c = 21.866 Å, α = 90.00 °, β = 90.03 °, γ = 90.04 °
Na: neighbours 6 to 8 O at 2.28–3.05 Å
Nb: neighbours 6 O at 1.86–2.08 Å
Al: neighbours 6 O at 1.87–1.99 Å
Si: neighbours 4 O at 1.59–1.66 Å
O: neighbours 1 Si at 1.59–1.66 Å, 0 to 1 Nb at 1.86–2.08 Å, 0 to 3 Na at 2.28–3.05 Å, 0 to 1 Al at 1.87–1.99 Å
Volume 992.0 Å³ per formula unit, formation energy -21792 kJ/mol

### Na14Al3Nb5Si12O48
Space group P1 (No. 1), 246 atoms in the conventional cell
Cell: a = 8.864 Å, b = 15.332 Å, c = 21.620 Å, α = 89.77 °, β = 89.93 °, γ = 89.94 °
Na: neighbours 6 to 8 O at 2.30–3.04 Å
Nb: neighbours 6 O at 1.87–2.06 Å
Al: neighbours 6 O at 1.85–2.00 Å
Si: neighbours 4 O at 1.57–1.66 Å
O: neighbours 1 Si at 1.57–1.66 Å, 0 to 1 Nb at 1.87–2.06 Å, 0 to 1 Al at 1.85–2.00 Å, 0 to 3 Na at 2.30–3.04 Å
Volume 979.4 Å³ per formula unit, formation energy -22812 kJ/mol

### Na4AlNbSi3O12
Space group R3c (No. 161), 126 atoms in the conventional cell
Cell: a = 8.864 Å, c = 21.443 Å
Na ×18 at 0.6319 0.0081 0.2443
Na ×6 at 0.3333 0.6667 0.1627
Nb ×6 at 0.3333 0.6667 0.3121
Al ×6 at 0.3333 0.6667 0.0223
Si ×18 at 0.2932 0.0062 0.2535
O ×18 at 0.5272 0.6891 0.9793
O ×18 at 0.1382 0.6445 0.3574
O ×18 at 0.3559 0.5065 0.0809
O ×18 at 0.3075 0.8284 0.2523
Volume 243.2 Å³ per formula unit, formation energy -5831 kJ/mol

### NaAl11O17
Space group R3m (No. 160), 87 atoms in the conventional cell
Cell: a = 5.578 Å, c = 33.765 Å
Na ×3 at 0.6667 0.3333 0.1584
Al ×9 at 0.8347 0.1653 0.2621
Al ×3 at 0.6667 0.3333 0.3333
Al ×3 at 0.3333 0.6667 0.1172
Al ×3 at 0.3333 0.6667 0.2168
Al ×3 at 0.3333 0.6667 0.0165
Al ×3 at 0.3333 0.6667 0.3160
Al ×9 at 0.8328 0.6656 0.0708
O ×3 at 0.0000 0.0000 0.2969
O ×3 at 0.0000 0.0000 0.0943
O ×9 at 0.5108 0.0215 0.3003
O ×9 at 0.1572 0.8428 0.0335
O ×9 at 0.5037 0.0075 0.0974
O ×9 at 0.1657 0.8343 0.2375
O ×3 at 0.3333 0.6667 0.1669
O ×3 at 0.6667 0.3333 0.0366
O ×3 at 0.6667 0.3333 0.2378
Volume 303.2 Å³ per formula unit, formation energy -9501 kJ/mol

### NaAl11O17
Space group Cm (No. 8), 116 atoms in the conventional cell
Cell: a = 9.660 Å, b = 5.578 Å, c = 22.731 Å, β = 98.05 °
Na ×2 at 0.5891 0.5000 0.2623
Na ×2 at 0.0938 0.5000 0.7621
Al ×2 at 0.5018 0.5000 0.0001
Al ×4 at 0.9512 0.7521 0.6069
Al ×2 at 1.0000 0.5000 0.5001
Al ×2 at 0.7050 0.5000 0.1068
Al ×4 at 0.9529 0.7480 0.1068
Al ×2 at 0.8268 0.5000 0.9752
Al ×2 at 0.7768 0.5000 0.8243
Al ×2 at 0.7244 0.5000 0.6748
Al ×2 at 0.2032 0.5000 0.6067
Al ×2 at 0.6752 0.5000 0.5260
Al ×2 at 0.3252 0.5000 0.4752
Al ×4 at 0.0486 0.7508 0.3938
Al ×2 at 0.7979 0.5000 0.3938
Al ×2 at 0.2755 0.5000 0.3243
Al ×2 at 0.2260 0.5000 0.1748
Al ×2 at 0.1769 0.5000 0.0260
Al ×4 at 0.0503 0.7492 0.8938
Al ×2 at 0.2996 0.5000 0.8939
O ×4 at 0.9049 0.7358 0.4499
O ×2 at 0.9534 0.5000 0.3586
O ×4 at 0.7996 0.7486 0.1439
O ×2 at 0.8531 0.5000 0.0548
O ×2 at 0.6423 0.5000 0.9499
O ×4 at 0.9066 0.7643 0.9498
O ×4 at 0.2019 0.7443 0.8540
O ×2 at 0.9572 0.5000 0.8537
O ×2 at 0.4551 0.5000 0.8586
O ×2 at 0.7487 0.5000 0.7497
O ×2 at 0.5466 0.5000 0.6438
O ×4 at 0.7978 0.7516 0.6439
O ×4 at 0.0943 0.7339 0.5496
O ×2 at 0.8604 0.5000 0.5497
O ×2 at 0.3514 0.5000 0.5548
O ×2 at 0.6486 0.5000 0.4451
O ×2 at 0.1406 0.5000 0.4499
O ×4 at 0.2001 0.7556 0.3540
O ×2 at 0.4556 0.5000 0.3539
O ×2 at 0.2505 0.5000 0.2497
O ×2 at 0.5490 0.5000 0.1434
O ×2 at 0.0482 0.5000 0.1438
O ×4 at 0.0960 0.7662 0.0497
O ×2 at 0.3622 0.5000 0.0496
O ×2 at 0.1501 0.5000 0.9451
O ×2 at 0.0474 0.5000 0.6434
Volume 303.2 Å³ per formula unit, formation energy -9501 kJ/mol